Crystal structures (computed, from a machine-learned potential, ±1.2 kcal/mol per atom)

ZnPt3O6
Space group Cmmm (No. 65), 20 atoms in the conventional cell
Cell: a = 7.093 Å, b = 9.903 Å, c = 3.140 Å
Zn ×2 at 0.0000 0.5000 0.0000; neighbours 4 O at 2.17 Å
Pt ×4 at 0.2500 0.2500 0.5000; neighbours 6 O at 2.00–2.03 Å
Pt ×2 at 0.0000 0.0000 0.0000; neighbours 4 O at 1.96 Å
O ×8 at 0.2887 0.6276 0.0000; neighbours 3 Pt at 1.96–2.00 Å
O ×4 at 0.0000 0.3494 0.5000; neighbours 2 Pt at 2.03 Å, 2 Zn at 2.17 Å
Volume 110.3 Å³ per formula unit, formation energy -194 kcal/mol

MgAg2
Space group P6_3/mmc (No. 194), 12 atoms in the conventional cell
Cell: a = 5.496 Å, c = 8.681 Å
Mg ×4 at 0.6667 0.3333 0.5601; neighbours 12 Ag at 3.10–3.22 Å, 4 Mg at 3.30–3.34 Å
Ag ×2 at 0.0000 0.0000 0.5000; neighbours 6 Ag at 2.71 Å, 6 Mg at 3.22 Å
Ag ×6 at 0.3423 0.1711 0.2500; neighbours 6 Ag at 2.67–2.82 Å, 6 Mg at 3.10–3.20 Å
Volume 56.8 Å³ per formula unit, formation energy -3 kcal/mol
Same arrangement of atoms: LuMn2, NbCo2, KSn2, HoRu2


Crystal structures (±0.03 eV per atom)

Sr8Co4Fe4O23
Space group Fmmm (No. 69), 156 atoms in the conventional cell
Cell: a = 7.567 Å, b = 15.269 Å, c = 15.456 Å
Sr ×16 at 0.5000 0.8716 0.6312; neighbours 11 O at 2.60–2.91 Å
Sr ×16 at 0.0000 0.8762 0.6262; neighbours 12 O at 2.59–2.91 Å
Fe ×8 at 0.2500 0.7500 0.5000; neighbours 6 O at 1.86–2.07 Å
Fe ×8 at 0.7500 0.5000 0.7500; neighbours 6 O at 1.88–1.96 Å
Co ×8 at 0.7474 0.5000 0.5000; neighbours 5 O at 1.79–1.92 Å
Co ×8 at 0.2500 0.7500 0.7500; neighbours 6 O at 1.89–2.00 Å
O ×16 at 0.2857 0.8846 0.5000; neighbours 1 Co at 1.79 Å, 1 Fe at 2.07 Å, 4 Sr at 2.60–2.91 Å
O ×16 at 0.7719 0.5000 0.6235; neighbours 1 Co at 1.92 Å, 1 Fe at 1.96 Å, 4 Sr at 2.61–2.79 Å
O ×8 at 0.0000 0.7651 0.5000; neighbours 2 Fe at 1.91 Å, 4 Sr at 2.59–2.91 Å
O ×8 at 0.0000 0.0000 0.7409; neighbours 2 Fe at 1.90 Å, 4 Sr at 2.59–2.78 Å
O ×16 at 0.7500 0.6230 0.7500; neighbours 1 Fe at 1.88 Å, 1 Co at 1.94 Å, 4 Sr at 2.64–2.69 Å
O ×16 at 0.7500 0.7500 0.8794; neighbours 1 Fe at 1.86 Å, 1 Co at 2.00 Å, 4 Sr at 2.66–2.70 Å
O ×4 at 0.0000 0.0000 0.5000; neighbours 2 Co at 1.87 Å, 4 Sr at 2.72 Å
O ×8 at 0.5000 0.7500 0.7500; neighbours 2 Co at 1.89 Å, 4 Sr at 2.61–2.72 Å
Volume 446.5 Å³ per formula unit, formation energy -83.06 eV per formula unit

---

TcC4NO4
Space group P1 (No. 1), 40 atoms in the conventional cell
Cell: a = 3.825 Å, b = 10.271 Å, c = 14.353 Å, α = 92.43 °, β = 92.30 °, γ = 92.30 °
Tc ×1 at 0.4803 0.4351 0.7429; neighbours 5 O at 1.69–2.32 Å, 1 N at 2.01 Å
Tc ×1 at 0.5280 0.7470 0.2920; neighbours 5 O at 1.69–2.12 Å
Tc ×1 at 0.4397 0.7593 0.8003; neighbours 5 O at 1.69–2.12 Å
Tc ×1 at 0.4824 0.0823 0.2555; neighbours 5 O at 1.66–2.03 Å, 1 N at 2.27 Å
C ×1 at 0.8143 0.0774 0.6210; neighbours 2 C at 1.24–1.39 Å
C ×1 at 0.4574 0.0444 0.4873; neighbours 1 N at 1.16 Å, 1 C at 1.43 Å
C ×1 at 0.6772 0.4345 0.9587; neighbours 1 N at 1.20 Å, 1 C at 1.29 Å
C ×1 at 0.8390 0.3760 0.2170; neighbours 2 C at 1.27–1.35 Å
C ×1 at 0.4703 0.0679 0.5864; neighbours 3 C at 1.38–1.43 Å
C ×1 at 0.1382 0.0774 0.6204; neighbours 2 C at 1.24–1.38 Å
C ×1 at 0.8169 0.3924 0.1301; neighbours 2 C at 1.27–1.28 Å
C ×1 at 0.7885 0.4141 0.0428; neighbours 2 C at 1.28 Å
C ×1 at 0.0193 0.6829 0.5534; neighbours 1 O at 1.17 Å, 1 C at 1.29 Å
C ×1 at 0.7439 0.3507 0.3045; neighbours 1 O at 1.32 Å, 2 C at 1.35–1.41 Å
C ×1 at 0.3563 0.1577 0.8437; neighbours 1 O at 1.19 Å, 1 C at 1.28 Å
C ×1 at 0.0081 0.8255 0.0506; neighbours 1 O at 1.15 Å, 1 C at 1.33 Å
C ×1 at 0.9533 0.5616 0.5287; neighbours 1 N at 1.28 Å, 1 C at 1.29 Å
C ×1 at 0.8667 0.4326 0.3812; neighbours 1 N at 1.18 Å, 1 C at 1.41 Å
C ×1 at 0.2146 0.1063 0.9131; neighbours 1 N at 1.25 Å, 1 C at 1.28 Å
C ×1 at 0.0158 0.9482 0.0240; neighbours 1 N at 1.24 Å, 1 C at 1.33 Å
N ×1 at 0.4544 0.0292 0.4071; neighbours 1 C at 1.16 Å, 1 Tc at 2.27 Å
N ×1 at 0.5701 0.4569 0.8815; neighbours 1 C at 1.20 Å, 1 Tc at 2.01 Å
N ×1 at 0.9078 0.4983 0.4502; neighbours 2 C at 1.18–1.28 Å
N ×1 at 0.1449 0.0106 0.9608; neighbours 2 C at 1.24 Å
O ×1 at 0.0166 0.4349 0.7551; neighbours 2 Tc at 1.79–2.05 Å
O ×1 at 0.9747 0.7593 0.2915; neighbours 2 Tc at 1.71–2.12 Å
O ×1 at 0.9926 0.7486 0.7982; neighbours 2 Tc at 1.71–2.12 Å
O ×1 at 0.9580 0.0753 0.2718; neighbours 2 Tc at 1.83–2.03 Å
O ×1 at 0.5269 0.3690 0.6347; neighbours 1 Tc at 1.69 Å
O ×1 at 0.4685 0.7362 0.4080; neighbours 1 Tc at 1.70 Å
O ×1 at 0.5267 0.7552 0.9175; neighbours 1 Tc at 1.70 Å
O ×1 at 0.4246 0.1365 0.1488; neighbours 1 Tc at 1.66 Å
O ×1 at 0.4990 0.6192 0.7190; neighbours 2 Tc at 1.84–1.93 Å
O ×1 at 0.4273 0.6039 0.2326; neighbours 1 Tc at 1.69 Å
O ×1 at 0.5248 0.9100 0.7608; neighbours 1 Tc at 1.69 Å
O ×1 at 0.4540 0.8940 0.2257; neighbours 2 Tc at 1.84–1.96 Å
O ×1 at 0.4724 0.2180 0.7821; neighbours 1 C at 1.19 Å, 1 Tc at 2.32 Å
O ×1 at 0.9533 0.7299 0.0878; neighbours 1 C at 1.15 Å
O ×1 at 0.0713 0.7868 0.5889; neighbours 1 C at 1.17 Å
O ×1 at 0.5221 0.2550 0.3242; neighbours 1 C at 1.32 Å, 1 Tc at 1.99 Å
Volume 140.6 Å³ per formula unit, formation energy -0.84 eV per formula unit

---

ZnFe2P4O14
Space group Pnma (No. 62), 84 atoms in the conventional cell
Cell: a = 8.906 Å, b = 12.211 Å, c = 10.129 Å
Zn ×4 at 0.7571 0.7500 0.3829; neighbours 6 O at 2.05–2.11 Å
Fe ×8 at 0.7485 0.5108 0.3817; neighbours 6 O at 1.90–2.11 Å
P ×8 at 0.4160 0.6330 0.3778; neighbours 4 O at 1.48–1.60 Å
P ×8 at 0.4282 0.6272 0.8647; neighbours 4 O at 1.50–1.59 Å
O ×4 at 0.8696 0.7500 0.0649; neighbours 2 P at 1.60 Å
O ×4 at 0.9498 0.7500 0.6840; neighbours 2 P at 1.59 Å
O ×8 at 0.0821 0.9170 0.6053; neighbours 1 P at 1.50 Å, 1 Fe at 1.90 Å
O ×8 at 0.8527 0.5685 0.7468; neighbours 1 P at 1.50 Å, 1 Fe at 1.90 Å
O ×8 at 0.5865 0.6332 0.3718; neighbours 1 P at 1.52 Å, 1 Fe at 2.08 Å, 1 Zn at 2.09 Å
O ×8 at 0.3317 0.6318 0.9886; neighbours 1 P at 1.52 Å, 1 Zn at 2.05 Å, 1 Fe at 2.11 Å
O ×8 at 0.8470 0.6271 0.2597; neighbours 1 P at 1.52 Å, 1 Fe at 2.08 Å, 1 Zn at 2.11 Å
O ×8 at 0.8538 0.5492 0.0313; neighbours 1 P at 1.48 Å, 1 Fe at 1.91 Å
Volume 275.4 Å³ per formula unit, formation energy -48.08 eV per formula unit